# Relaxed crystal structures (calculated, ±1.2 kcal/mol per atom)

MgCr2S4
Space group P-3m1 (No. 164), 7 atoms in the conventional cell
Cell: a = 3.478 Å, c = 11.534 Å
Mg ×1 at 0.0000 0.0000 0.5000; neighbours 6 S at 2.54 Å
Cr ×2 at 0.0000 0.0000 0.7675; neighbours 6 S at 2.35–2.52 Å
S ×2 at 0.6667 0.3333 0.1271; neighbours 3 Cr at 2.35 Å
S ×2 at 0.6667 0.3333 0.6350; neighbours 3 Cr at 2.52 Å, 3 Mg at 2.54 Å
Volume 120.9 Å³ per formula unit, formation energy -173 kcal/mol

SrPdGa3
Space group Cmcm (No. 63), 20 atoms in the conventional cell
Cell: a = 6.380 Å, b = 10.422 Å, c = 5.984 Å
Sr ×4 at 0.0000 0.2643 0.7500; neighbours 12 Ga at 3.17–3.44 Å, 5 Pd at 3.32–3.63 Å, 4 Sr at 4.38 Å
Ga ×4 at 0.0000 0.8372 0.7500; neighbours 1 Pd at 2.49 Å, 4 Ga at 2.66 Å, 4 Sr at 3.17–3.28 Å
Ga ×8 at 0.2206 0.0000 0.0000; neighbours 2 Pd at 2.54 Å, 5 Ga at 2.66–2.99 Å, 4 Sr at 3.38–3.44 Å
Pd ×4 at 0.0000 0.5979 0.7500; neighbours 5 Ga at 2.49–2.54 Å, 5 Sr at 3.32–3.63 Å
Volume 99.5 Å³ per formula unit, formation energy -75 kcal/mol